Bond lengths by coordination number (calculated, machine-learned potential)

| bond | neighbours | average length, median (Å) | average length, middle 80% (Å) | crystals | example |
| --- | --- | --- | --- | --- | --- |
| Cr–N | 6 | 2.07 | 2.01–2.08 | 27 | CrFeH18N6F6 |
| Mo–N | 6 | 2.11 | 2.10–2.13 | 5 | MgMoN2 |
| W–N | 6 | 2.08 | 1.99–2.11 | 6 | W4BN9 |

* * *

| bond | neighbours | average length, median (Å) | average length, middle 80% (Å) | crystals | example |
| --- | --- | --- | --- | --- | --- |
| Mn–O | 4 | 2.01 | 1.69–2.07 | 673 | Ca2Mn2O5 |
| Tc–O | 4 | 1.72 | 1.72–2.06 | 14 | Tc2O7 |
| Re–O | 4 | 1.73 | 1.72–1.77 | 112 | CaRe2O10 |

* * *

bond,neighbours,"average length, median (Å)","average length, middle 80% (Å)",crystals,example
Mn–O,6,1.99,1.89–2.20,4129,Mn4P3O12
Tc–O,6,1.99,1.92–2.06,37,TlTcO3
Re–O,6,1.93,1.87–1.98,195,Ba2NdReO6

* * *

bond: Mn(V)–O, Tc(V)–O, Re(V)–O
neighbours: 6, 6, 6
average length, median (Å): 1.88, 1.92, 1.96
average length, middle 80% (Å): 1.86–1.91, 1.90–1.93, 1.93–1.97
crystals: 20, 4, 24
example: SrMn2O6, LiTcO3, LiReO3

* * *

- Mn–N: neighbours 6, average length, median 2.21 Å, average length, middle 80% 1.97–2.29 Å, crystals 48, example MnFe2N2
- Tc–N: neighbours 6, average length, median 2.11 Å, average length, middle 80% 1.98–2.15 Å, crystals 4, example YTcN3
- Re–N: neighbours 6, average length, median 1.98 Å, average length, middle 80% 1.97–2.13 Å, crystals 8, example LaReN3

* * *

| bond | neighbours | average length, median (Å) | average length, middle 80% (Å) | crystals | example |
| --- | --- | --- | --- | --- | --- |
| Fe–O | 4 | 1.89 | 1.85–2.01 | 1019 | Li8Fe5O10 |
| Ru–O | 4 | 1.77 | 1.72–1.98 | 22 | Sr2RuO6 |
| Os–O | 4 | 1.71 | 1.70–2.07 | 7 | OsO4 |